Crystal structures (computed, machine-learned potential, ±5 kJ/mol per atom)

Sr3La
Space group Fm-3m (No. 225), 16 atoms in the conventional cell
Cell: a = 9.161 Å
Sr ×8 at 0.7500 0.7500 0.2500; neighbours 10 Sr at 3.97–4.58 Å, 4 La at 3.97 Å
Sr ×4 at 0.0000 0.0000 0.5000; neighbours 8 Sr at 3.97 Å, 6 La at 4.58 Å
La ×4 at 0.5000 0.0000 0.5000; neighbours 14 Sr at 3.97–4.58 Å
Volume 192.2 Å³ per formula unit, formation energy 53 kJ/mol
Same arrangement of atoms: Ca3Pm, ScAg3, MgHf3, NaCd3

SrLa3
Space group P6_3/mmc (No. 194), 8 atoms in the conventional cell
Cell: a = 7.827 Å, c = 6.164 Å
Sr ×2 at 0.6667 0.3333 0.2500; neighbours 12 La at 3.86–3.91 Å
La ×6 at 0.3228 0.1614 0.7500; neighbours 8 La at 3.78–4.04 Å, 4 Sr at 3.86–3.91 Å
Volume 163.5 Å³ per formula unit, formation energy 51 kJ/mol
Same arrangement of atoms: K3Er, Mg3Fe, Sc3Hg, YbGd3

SrLaTl2
Space group P4/mmm (No. 123), 4 atoms in the conventional cell
Cell: a = 5.614 Å, c = 3.945 Å
Sr ×1 at 0.5000 0.5000 0.0000; neighbours 8 Tl at 3.43 Å, 2 Sr at 3.94 Å, 4 La at 3.97 Å
La ×1 at 0.0000 0.0000 0.0000; neighbours 8 Tl at 3.43 Å, 2 La at 3.94 Å, 4 Sr at 3.97 Å
Tl ×2 at 0.5000 0.0000 0.5000; neighbours 4 Sr at 3.43 Å, 4 La at 3.43 Å
Volume 124.3 Å³ per formula unit, formation energy -211 kJ/mol
Same arrangement of atoms: BaCaCd2

LaTb3
Space group P6_3/mmc (No. 194), 8 atoms in the conventional cell
Cell: a = 7.270 Å, c = 5.777 Å
La ×2 at 0.6667 0.3333 0.2500; neighbours 12 Tb at 3.59–3.63 Å, 6 La at 5.09 Å
Tb ×6 at 0.8358 0.1642 0.7500; neighbours 8 Tb at 3.55–3.69 Å, 4 La at 3.59–3.63 Å
Volume 132.2 Å³ per formula unit, formation energy 12 kJ/mol
Same arrangement of atoms: Tb3Pr, LaPm3, DyCd3, NbRu3